Crystal structures (computed, ±1.2 kcal/mol per atom)

### BeIr2Al
Space group Fm-3m (No. 225), 16 atoms in the conventional cell
Cell: a = 5.783 Å
Be ×4 at 0.0000 0.0000 0.5000; neighbours 8 Ir at 2.50 Å
Al ×4 at 0.0000 0.0000 0.0000; neighbours 8 Ir at 2.50 Å
Ir ×8 at 0.7500 0.2500 0.2500; neighbours 4 Al at 2.50 Å, 4 Be at 2.50 Å, 6 Ir at 2.89 Å
Volume 48.4 Å³ per formula unit, formation energy -68 kcal/mol
Same arrangement of atoms: Gd2CdIn, Ho2RhZn, Ac2TlIn, Pm2ZnHg

### BeLa3AlS7
Space group P6_3 (No. 173), 24 atoms in the conventional cell
Cell: a = 9.912 Å, c = 6.365 Å
La ×6 at 0.1550 0.7787 0.2289; neighbours 8 S at 2.86–3.88 Å
Be ×2 at 0.0000 0.0000 0.8335; neighbours 3 S at 2.02 Å
Al ×2 at 0.6667 0.3333 0.1526; neighbours 4 S at 2.24 Å
S ×2 at 0.6667 0.3333 0.5037; neighbours 1 Al at 2.24 Å, 3 La at 2.89 Å
S ×6 at 0.5258 0.4314 0.0112; neighbours 1 Al at 2.25 Å, 3 La at 2.89–3.11 Å
S ×6 at 0.2331 0.0977 0.3070; neighbours 1 Be at 2.02 Å, 4 La at 2.86–3.88 Å
Volume 270.8 Å³ per formula unit, formation energy -573 kcal/mol
Same arrangement of atoms: CuHo3SnS7, CuY3SnSe7

### Mg3BeAl8O16
Space group P6_3mc (No. 186), 56 atoms in the conventional cell
Cell: a = 5.660 Å, c = 18.258 Å
Mg ×2 at 0.0000 0.0000 0.4999; neighbours 6 O at 2.01–2.19 Å
Mg ×2 at 0.0000 0.0000 0.7005; neighbours 4 O at 1.93–1.97 Å
Mg ×2 at 0.3333 0.6667 0.7663; neighbours 4 O at 1.92 Å
Be ×2 at 0.3333 0.6667 0.5036; neighbours 4 O at 1.60–1.66 Å
Al ×6 at 0.9969 0.4984 0.1064; neighbours 6 O at 1.88–1.96 Å
Al ×6 at 0.8331 0.1669 0.8607; neighbours 6 O at 1.89–1.92 Å
Al ×2 at 0.3333 0.6667 0.9505; neighbours 4 O at 1.79 Å
Al ×2 at 0.6667 0.3333 0.7329; neighbours 6 O at 1.90 Å
O ×6 at 0.8144 0.1856 0.6655; neighbours 3 Al at 1.90 Å, 1 Mg at 1.93 Å
O ×2 at 0.6667 0.3333 0.1614; neighbours 3 Al at 1.90 Å, 1 Mg at 1.92 Å
O ×6 at 0.8149 0.1851 0.0474; neighbours 1 Be at 1.66 Å, 2 Al at 1.88 Å, 1 Mg at 2.01 Å
O ×2 at 0.3333 0.6667 0.0482; neighbours 4 Al at 1.79–1.96 Å
O ×6 at 0.6765 0.8382 0.9174; neighbours 3 Al at 1.79–1.92 Å, 1 Mg at 2.19 Å
O ×2 at 0.0000 0.0000 0.3085; neighbours 3 Al at 1.89 Å, 1 Mg at 1.97 Å
O ×6 at 0.0384 0.5192 0.3001; neighbours 3 Al at 1.90 Å, 1 Mg at 1.92 Å
O ×2 at 0.3333 0.6667 0.4162; neighbours 1 Be at 1.60 Å, 3 Al at 1.92 Å
Volume 253.3 Å³ per formula unit, formation energy -2214 kcal/mol

### MgBeAl4O8
Space group P6_3mc (No. 186), 56 atoms in the conventional cell
Cell: a = 5.584 Å, c = 18.074 Å
Mg ×2 at 0.0000 0.0000 0.6556; neighbours 4 O at 1.88 Å
Mg ×2 at 0.6667 0.3333 0.9054; neighbours 4 O at 1.88 Å
Be ×2 at 0.3333 0.6667 0.2184; neighbours 4 O at 1.76–1.78 Å
Be ×2 at 0.6667 0.3333 0.4545; neighbours 4 O at 1.59–1.70 Å
Al ×6 at 0.8366 0.6733 0.3135; neighbours 6 O at 1.85–1.95 Å
Al ×6 at 0.0028 0.5014 0.5623; neighbours 6 O at 1.86–1.94 Å
Al ×2 at 0.0000 0.0000 0.4462; neighbours 6 O at 1.93–1.99 Å
Al ×2 at 0.6667 0.3333 0.1871; neighbours 6 O at 1.87–1.94 Å
O ×6 at 0.1797 0.8203 0.9999; neighbours 1 Be at 1.70 Å, 3 Al at 1.93–1.99 Å
O ×6 at 0.1840 0.8160 0.6214; neighbours 3 Al at 1.86 Å, 1 Mg at 1.88 Å
O ×2 at 0.6667 0.3333 0.0094; neighbours 3 Al at 1.86 Å, 1 Mg at 1.88 Å
O ×6 at 0.1476 0.2952 0.3746; neighbours 3 Al at 1.87–1.93 Å, 1 Mg at 1.88 Å
O ×2 at 0.6667 0.3333 0.6210; neighbours 1 Be at 1.76 Å, 3 Al at 1.94 Å
O ×2 at 0.0000 0.0000 0.7601; neighbours 3 Al at 1.85 Å, 1 Mg at 1.89 Å
O ×6 at 0.0135 0.5068 0.7518; neighbours 1 Be at 1.78 Å, 3 Al at 1.94 Å
O ×2 at 0.3333 0.6667 0.8666; neighbours 1 Be at 1.59 Å, 3 Al at 1.90 Å
Volume 122.0 Å³ per formula unit, formation energy -1090 kcal/mol

### Na3BeAlSi2O8
Space group P2_12_12 (No. 18), 30 atoms in the conventional cell
Cell: a = 6.819 Å, b = 7.152 Å, c = 7.263 Å
Na ×4 at 0.2493 0.7869 0.8232; neighbours 6 O at 2.29–3.04 Å
Na ×2 at 0.5000 0.5000 0.5333; neighbours 6 O at 2.27–2.64 Å
Be ×2 at 0.0000 0.0000 0.0681; neighbours 4 O at 1.62–1.65 Å
Al ×2 at 0.0000 0.5000 0.5353; neighbours 4 O at 1.74 Å
Si ×4 at 0.7640 0.8025 0.7599; neighbours 4 O at 1.61–1.65 Å
O ×4 at 0.0437 0.3024 0.6711; neighbours 1 Si at 1.64 Å, 1 Al at 1.75 Å, 2 Na at 2.37–2.64 Å
O ×4 at 0.1744 0.0859 0.9427; neighbours 1 Si at 1.61 Å, 1 Be at 1.62 Å, 2 Na at 2.29–2.36 Å
O ×4 at 0.7962 0.4606 0.3954; neighbours 1 Si at 1.65 Å, 1 Al at 1.74 Å, 2 Na at 2.27–2.43 Å
O ×4 at 0.4181 0.3361 0.7924; neighbours 1 Si at 1.61 Å, 1 Be at 1.65 Å, 3 Na at 2.29–3.04 Å
Volume 177.1 Å³ per formula unit, formation energy -1029 kcal/mol

### BeAl6O10
Space group P2_1/c (No. 14), 136 atoms in the conventional cell
Cell: a = 8.891 Å, b = 13.768 Å, c = 9.517 Å, β = 90.03 °
Be ×4 at 0.8442 0.1452 0.3723; neighbours 4 O at 1.56–1.70 Å
Be ×4 at 0.6559 0.6442 0.1255; neighbours 4 O at 1.56–1.69 Å
Al ×4 at 0.6228 0.3593 0.0449; neighbours 6 O at 1.85–1.98 Å
Al ×4 at 0.1346 0.4602 0.9699; neighbours 6 O at 1.83–2.04 Å
Al ×4 at 0.6292 0.0412 0.2800; neighbours 6 O at 1.82–1.97 Å
Al ×4 at 0.8657 0.5426 0.5582; neighbours 6 O at 1.81–1.99 Å
Al ×4 at 0.6300 0.2516 0.7941; neighbours 6 O at 1.85–1.91 Å
Al ×4 at 0.8539 0.1552 0.0389; neighbours 6 O at 1.81–2.04 Å
Al ×4 at 0.4416 0.3508 0.5409; neighbours 4 O at 1.71–1.80 Å
Al ×4 at 0.9433 0.3512 0.2057; neighbours 4 O at 1.71–1.79 Å
Al ×4 at 0.6402 0.0421 0.8069; neighbours 6 O at 1.81–2.04 Å
Al ×4 at 0.1299 0.2516 0.9546; neighbours 6 O at 1.86–1.91 Å
Al ×4 at 0.8768 0.6405 0.2949; neighbours 6 O at 1.84–1.97 Å
Al ×4 at 0.6453 0.8443 0.2904; neighbours 6 O at 1.81–2.04 Å
O ×4 at 0.5076 0.5496 0.3626; neighbours 3 Al at 1.71–1.83 Å
O ×4 at 0.7534 0.1510 0.2182; neighbours 1 Be at 1.68 Å, 3 Al at 1.88–1.96 Å
O ×4 at 0.0046 0.2432 0.1172; neighbours 4 Al at 1.79–1.95 Å
O ×4 at 0.0199 0.1484 0.3720; neighbours 1 Be at 1.56 Å, 3 Al at 1.84–2.04 Å
O ×4 at 0.2556 0.2622 0.7941; neighbours 1 Be at 1.69 Å, 3 Al at 1.89–1.97 Å
O ×4 at 0.7415 0.1489 0.7108; neighbours 4 Al at 1.79–1.95 Å
O ×4 at 0.2512 0.0535 0.3003; neighbours 1 Be at 1.66 Å, 3 Al at 1.88–1.93 Å
O ×4 at 0.7451 0.8500 0.4705; neighbours 1 Be at 1.68 Å, 3 Al at 1.89–1.94 Å
O ×4 at 0.7586 0.0521 0.9608; neighbours 3 Al at 1.81–1.86 Å
O ×4 at 0.5005 0.9410 0.3522; neighbours 4 Al at 1.85–1.98 Å
O ×4 at 0.2515 0.9443 0.5528; neighbours 1 Be at 1.66 Å, 3 Al at 1.85–1.92 Å
O ×4 at 0.5086 0.3445 0.3686; neighbours 4 Al at 1.75–2.04 Å
O ×4 at 0.9975 0.0591 0.1050; neighbours 4 Al at 1.85–1.99 Å
O ×4 at 0.5196 0.1465 0.3763; neighbours 1 Be at 1.56 Å, 3 Al at 1.85–1.97 Å
O ×4 at 0.2399 0.3502 0.5390; neighbours 4 Al at 1.79–1.98 Å
O ×4 at 0.7452 0.5558 0.7097; neighbours 3 Al at 1.81 Å
O ×4 at 0.9936 0.4504 0.1085; neighbours 3 Al at 1.71–1.84 Å
O ×4 at 0.7551 0.2616 0.9545; neighbours 1 Be at 1.70 Å, 3 Al at 1.89–1.98 Å
O ×4 at 0.9922 0.8466 0.1199; neighbours 4 Al at 1.76–2.04 Å
O ×4 at 0.4954 0.7433 0.8691; neighbours 4 Al at 1.80–1.95 Å
Volume 145.6 Å³ per formula unit, formation energy -1354 kcal/mol

### BeAl2O4
Space group Pnma (No. 62), 28 atoms in the conventional cell
Cell: a = 9.369 Å, b = 5.454 Å, c = 4.408 Å
Be ×4 at 0.4074 0.2500 0.5669; neighbours 4 O at 1.56–1.68 Å
Al ×4 at 0.7725 0.7500 0.9949; neighbours 6 O at 1.86–2.00 Å
Al ×4 at 0.5000 0.5000 0.0000; neighbours 6 O at 1.86–1.90 Å
O ×8 at 0.6633 0.5155 0.2566; neighbours 1 Be at 1.64 Å, 3 Al at 1.89–2.00 Å
O ×4 at 0.0903 0.7500 0.7127; neighbours 1 Be at 1.56 Å, 3 Al at 1.86–1.94 Å
O ×4 at 0.4332 0.7500 0.2590; neighbours 1 Be at 1.68 Å, 3 Al at 1.86–1.89 Å
Volume 56.3 Å³ per formula unit, formation energy -551 kcal/mol

### Be12Al8Si24O73
Space group I222 (No. 23), 234 atoms in the conventional cell
Cell: a = 9.186 Å, b = 15.911 Å, c = 18.348 Å
Be ×2 at 0.5000 0.0000 0.0000; neighbours 4 O at 1.65 Å
Be ×2 at 0.5000 0.0000 0.5000; neighbours 4 O at 1.65 Å
Be ×8 at 0.2500 0.7500 0.5000; neighbours 4 O at 1.65 Å
Be ×4 at 0.5000 0.0000 0.7500; neighbours 4 O at 1.65 Å
Be ×8 at 0.7500 0.2500 0.7500; neighbours 4 O at 1.65 Å
Al ×4 at 0.0000 0.6666 0.5000; neighbours 6 O at 1.90 Å
Al ×4 at 0.5000 0.1667 0.5000; neighbours 6 O at 1.90 Å
Al ×8 at 0.5000 0.1667 0.7500; neighbours 6 O at 1.90 Å
Si ×8 at 0.9219 0.8060 0.3750; neighbours 4 O at 1.59–1.62 Å
Si ×8 at 0.4219 0.3060 0.3750; neighbours 4 O at 1.59–1.62 Å
Si ×8 at 0.3300 0.0579 0.8750; neighbours 4 O at 1.59–1.62 Å
Si ×8 at 0.3301 0.0579 0.3750; neighbours 4 O at 1.59–1.62 Å
Si ×8 at 0.2481 0.6360 0.3750; neighbours 4 O at 1.59–1.62 Å
Si ×8 at 0.7481 0.1361 0.3750; neighbours 4 O at 1.59–1.62 Å
O ×8 at 0.0816 0.8447 0.3750; neighbours 2 Si at 1.59 Å
O ×8 at 0.5816 0.3448 0.3749; neighbours 2 Si at 1.59 Å
O ×8 at 0.1921 0.1184 0.8749; neighbours 2 Si at 1.59 Å
O ×8 at 0.1921 0.1184 0.3750; neighbours 2 Si at 1.59 Å
O ×8 at 0.7264 0.0368 0.8749; neighbours 2 Si at 1.59 Å
O ×8 at 0.7263 0.0368 0.3750; neighbours 2 Si at 1.59 Å
O ×8 at 0.4264 0.9273 0.5523; neighbours 1 Si at 1.62 Å, 1 Be at 1.65 Å, 1 Al at 1.90 Å
O ×8 at 0.9264 0.4273 0.5523; neighbours 1 Si at 1.62 Å, 1 Be at 1.65 Å, 1 Al at 1.90 Å
O ×8 at 0.3959 0.7496 0.5523; neighbours 1 Si at 1.62 Å, 1 Be at 1.65 Å, 1 Al at 1.90 Å
O ×8 at 0.8959 0.2496 0.5523; neighbours 1 Si at 1.62 Å, 1 Be at 1.65 Å, 1 Al at 1.90 Å
O ×8 at 0.6777 0.8231 0.5523; neighbours 1 Si at 1.62 Å, 1 Be at 1.65 Å, 1 Al at 1.90 Å
O ×8 at 0.1777 0.3232 0.5523; neighbours 1 Si at 1.62 Å, 1 Be at 1.65 Å, 1 Al at 1.90 Å
O ×8 at 0.4265 0.9273 0.1977; neighbours 1 Si at 1.62 Å, 1 Be at 1.65 Å, 1 Al at 1.90 Å
O ×8 at 0.4264 0.9273 0.6977; neighbours 1 Si at 1.62 Å, 1 Be at 1.65 Å, 1 Al at 1.90 Å
O ×8 at 0.8959 0.2496 0.6977; neighbours 1 Si at 1.62 Å, 1 Be at 1.65 Å, 1 Al at 1.90 Å
O ×8 at 0.3959 0.7496 0.6977; neighbours 1 Si at 1.62 Å, 1 Be at 1.65 Å, 1 Al at 1.90 Å
O ×8 at 0.6776 0.8231 0.1977; neighbours 1 Si at 1.62 Å, 1 Be at 1.65 Å, 1 Al at 1.90 Å
O ×8 at 0.6777 0.8231 0.6977; neighbours 1 Si at 1.62 Å, 1 Be at 1.65 Å, 1 Al at 1.90 Å
O ×2 at 0.5000 0.5000 0.5000
Volume 1340.8 Å³ per formula unit, formation energy -8618 kcal/mol